Crystal structures (calculated, from a machine-learned potential, ±0.05 eV per atom)

Y2Ir3Si5
Space group Ibam (No. 72), 40 atoms in the conventional cell
Cell: a = 9.904 Å, b = 11.357 Å, c = 5.788 Å
Y ×8 at 0.2295 0.1305 0.0000; neighbours 10 Si at 2.90–3.23 Å, 7 Ir at 3.04–3.40 Å, 4 Y at 3.99–4.14 Å
Si ×4 at 0.0000 0.0000 0.2500; neighbours 4 Ir at 2.43 Å, 4 Y at 3.08 Å
Si ×8 at 0.0000 0.7261 0.7500; neighbours 3 Ir at 2.38–2.57 Å, 2 Si at 2.53 Å, 4 Y at 3.15–3.23 Å
Si ×8 at 0.6565 0.8949 0.5000; neighbours 3 Ir at 2.31–2.43 Å, 2 Si at 2.53 Å, 4 Y at 2.90–3.12 Å
Ir ×4 at 0.0000 0.5000 0.7500; neighbours 6 Si at 2.43–2.57 Å, 2 Ir at 2.89 Å, 4 Y at 3.39 Å
Ir ×8 at 0.8861 0.8602 0.5000; neighbours 5 Si at 2.31–2.43 Å, 5 Y at 3.04–3.40 Å
Volume 162.8 Å³ per formula unit, formation energy -9.75 eV per formula unit

---

Ba2HoMoO6
Space group Fm-3m (No. 225), 40 atoms in the conventional cell
Cell: a = 8.355 Å
Ba ×8 at 0.7500 0.7500 0.7500; neighbours 12 O at 2.96 Å
Ho ×4 at 0.5000 0.0000 0.5000; neighbours 6 O at 2.21 Å
Mo ×4 at 0.0000 0.0000 0.5000; neighbours 6 O at 1.96 Å
O ×24 at 0.7351 0.0000 0.0000; neighbours 1 Mo at 1.96 Å, 1 Ho at 2.21 Å, 4 Ba at 2.96 Å
Volume 145.8 Å³ per formula unit, formation energy -30.93 eV per formula unit
Same arrangement of atoms: Ba2CoUO6, K2NaPrCl6, Ba2FeNbO6, Cs2NaInBr6

---

MgMn6Nb4O18
Space group P1 (No. 1), 29 atoms in the conventional cell
Cell: a = 5.257 Å, b = 5.266 Å, c = 15.046 Å, α = 94.60 °, β = 95.45 °, γ = 118.06 °
Mg ×1 at 0.8940 0.9142 0.4873; neighbours 6 O at 1.98–2.17 Å
Mn ×1 at 0.7165 0.3090 0.3173; neighbours 5 O at 1.86–2.05 Å
Mn ×1 at 0.7275 0.4127 0.0218; neighbours 6 O at 2.04–2.38 Å
Mn ×1 at 0.5656 0.2633 0.5483; neighbours 4 O at 2.01–2.07 Å
Mn ×1 at 0.2211 0.5633 0.5103; neighbours 5 O at 2.07–2.26 Å
Mn ×1 at 0.3804 0.7354 0.9932; neighbours 6 O at 2.11–2.32 Å
Mn ×1 at 0.6738 0.3578 0.8195; neighbours 6 O at 1.85–2.44 Å
Nb ×1 at 0.1203 0.1304 0.1304; neighbours 5 O at 1.84–2.18 Å
Nb ×1 at 0.9932 0.0143 0.8617; neighbours 6 O at 1.85–2.22 Å, 1 Nb at 2.89 Å
Nb ×1 at 0.0330 0.9560 0.3204; neighbours 6 O at 1.86–2.17 Å
Nb ×1 at 0.9700 0.9883 0.6685; neighbours 6 O at 1.91–2.08 Å, 1 Nb at 2.89 Å
O ×1 at 0.9786 0.3584 0.9103; neighbours 1 Nb at 1.94 Å, 3 Mn at 2.00–2.31 Å
O ×1 at 0.0960 0.7926 0.0734; neighbours 1 Nb at 1.85 Å, 2 Mn at 2.04–2.12 Å
O ×1 at 0.2825 0.2476 0.7639; neighbours 1 Mn at 1.93 Å, 2 Nb at 1.94–2.22 Å
O ×1 at 0.7293 0.0776 0.7554; neighbours 1 Mn at 1.85 Å, 2 Nb at 2.08–2.17 Å
O ×1 at 0.6996 0.6850 0.9060; neighbours 1 Nb at 1.92 Å, 3 Mn at 2.02–2.38 Å
O ×1 at 0.9707 0.6352 0.4099; neighbours 2 Mn at 1.94–2.08 Å, 1 Mg at 2.01 Å, 1 Nb at 2.17 Å
O ×1 at 0.3363 0.0458 0.2459; neighbours 2 Nb at 1.93–2.18 Å, 1 Mn at 1.95 Å
O ×1 at 0.3893 0.4268 0.0783; neighbours 1 Nb at 1.84 Å, 2 Mn at 2.07–2.16 Å
O ×1 at 0.6350 0.6799 0.5743; neighbours 1 Mg at 2.03 Å, 2 Mn at 2.05–2.07 Å, 1 Nb at 2.05 Å
O ×1 at 0.7294 0.0187 0.3816; neighbours 1 Mn at 1.90 Å, 1 Mg at 1.98 Å, 1 Nb at 2.06 Å
O ×1 at 0.9741 0.2128 0.2422; neighbours 2 Nb at 1.97–2.01 Å, 1 Mn at 2.05 Å
O ×1 at 0.2827 0.2110 0.4352; neighbours 1 Nb at 2.01 Å, 2 Mn at 2.06–2.26 Å, 1 Mg at 2.17 Å
O ×1 at 0.9057 0.7069 0.7536; neighbours 2 Nb at 1.97–2.05 Å, 1 Mn at 2.06 Å
O ×1 at 0.7738 0.0773 0.0653; neighbours 1 Nb at 1.87 Å, 2 Mn at 2.04–2.11 Å
O ×1 at 0.3444 0.0620 0.9186; neighbours 1 Nb at 1.85 Å, 3 Mn at 2.20–2.44 Å
O ×1 at 0.2145 0.9318 0.5924; neighbours 1 Nb at 1.91 Å, 2 Mn at 2.07–2.23 Å, 1 Mg at 2.16 Å
O ×1 at 0.9366 0.2467 0.5821; neighbours 1 Nb at 2.01 Å, 2 Mn at 2.01–2.11 Å, 1 Mg at 2.08 Å
O ×1 at 0.7592 0.6057 0.2510; neighbours 1 Mn at 1.86 Å, 1 Nb at 1.86 Å
Volume 362.2 Å³ per formula unit, formation energy -69.66 eV per formula unit

---

TiTc2Ga
Space group Imm2 (No. 44), 8 atoms in the conventional cell
Cell: a = 3.129 Å, b = 4.179 Å, c = 8.853 Å
Ti ×2 at 0.5000 0.0000 0.4896; neighbours 8 Tc at 2.62–3.09 Å, 4 Ga at 2.83–2.94 Å, 2 Ti at 3.13 Å
Ga ×2 at 0.5000 0.5000 0.2566; neighbours 8 Tc at 2.61–3.04 Å, 4 Ti at 2.83–2.94 Å
Tc ×2 at 0.0000 0.0000 0.2461; neighbours 4 Ga at 2.61 Å, 6 Tc at 2.63–3.13 Å, 4 Ti at 2.66–3.09 Å
Tc ×2 at 0.0000 0.5000 0.5077; neighbours 4 Ti at 2.62 Å, 6 Tc at 2.63–3.13 Å, 4 Ga at 2.72–3.04 Å
Volume 57.9 Å³ per formula unit, formation energy -1.58 eV per formula unit

---

ZnMoO4
Space group P-1 (No. 2), 36 atoms in the conventional cell
Cell: a = 6.946 Å, b = 8.350 Å, c = 9.664 Å, α = 96.49 °, β = 106.94 °, γ = 101.70 °
Zn ×2 at 0.2519 0.6957 0.9084; neighbours 6 O at 2.04–2.13 Å
Zn ×2 at 0.5348 0.6931 0.4894; neighbours 6 O at 2.00–2.21 Å
Zn ×2 at 0.9675 0.8869 0.7128; neighbours 5 O at 1.95–2.11 Å
Mo ×2 at 0.5059 0.9899 0.7568; neighbours 4 O at 1.72–1.81 Å
Mo ×2 at 0.7005 0.6031 0.8408; neighbours 4 O at 1.73–1.81 Å
Mo ×2 at 0.9769 0.7032 0.3749; neighbours 4 O at 1.74–1.81 Å
O ×2 at 0.2647 0.8666 0.7615; neighbours 1 Mo at 1.80 Å, 2 Zn at 2.03–2.13 Å
O ×2 at 0.5599 0.7088 0.9254; neighbours 1 Mo at 1.75 Å, 1 Zn at 2.08 Å
O ×2 at 0.5543 0.5239 0.6507; neighbours 1 Mo at 1.79 Å, 2 Zn at 2.00–2.21 Å
O ×2 at 0.5481 0.8630 0.3518; neighbours 1 Mo at 1.73 Å, 1 Zn at 2.06 Å
O ×2 at 0.6595 0.0928 0.9310; neighbours 1 Mo at 1.72 Å, 1 Zn at 2.07 Å
O ×2 at 0.6498 0.8641 0.6824; neighbours 1 Mo at 1.81 Å, 2 Zn at 2.05–2.11 Å
O ×2 at 0.0243 0.1259 0.7169; neighbours 1 Mo at 1.76 Å, 1 Zn at 1.95 Å
O ×2 at 0.0484 0.2671 0.1411; neighbours 1 Mo at 1.81 Å, 2 Zn at 2.03–2.10 Å
O ×2 at 0.1523 0.4812 0.7514; neighbours 1 Mo at 1.74 Å, 1 Zn at 2.06 Å
O ×2 at 0.1430 0.2711 0.4837; neighbours 1 Mo at 1.81 Å, 2 Zn at 2.03–2.13 Å
O ×2 at 0.2530 0.5625 0.0733; neighbours 1 Mo at 1.73 Å, 1 Zn at 2.04 Å
O ×2 at 0.2338 0.7010 0.4615; neighbours 1 Mo at 1.74 Å, 1 Zn at 2.04 Å
Volume 86.0 Å³ per formula unit, formation energy -11.65 eV per formula unit

---

ZnMn2O4
Space group C222_1 (No. 20), 28 atoms in the conventional cell
Cell: a = 3.033 Å, b = 9.837 Å, c = 9.289 Å
Mn ×8 at 0.1035 0.3644 0.5703; neighbours 6 O at 1.91–2.35 Å
Zn ×4 at 0.5000 0.4038 0.2500; neighbours 4 O at 2.03–2.05 Å
O ×8 at 0.3215 0.2271 0.8867; neighbours 3 Mn at 1.91–2.24 Å, 1 Zn at 2.05 Å
O ×4 at 0.0000 0.4590 0.7500; neighbours 2 Mn at 1.94 Å, 2 Zn at 2.03 Å
O ×4 at 0.0048 0.0000 0.5000; neighbours 4 Mn at 1.92–2.35 Å
Volume 69.3 Å³ per formula unit, formation energy -13.59 eV per formula unit

---

Nb12WO33
Space group C2 (No. 5), 92 atoms in the conventional cell
Cell: a = 22.249 Å, b = 3.829 Å, c = 17.692 Å, β = 123.23 °
Nb ×4 at 0.3641 0.9953 0.5421; neighbours 6 O at 1.82–2.23 Å
Nb ×4 at 0.2464 0.9995 0.6382; neighbours 6 O at 1.78–2.26 Å
Nb ×4 at 0.1301 0.0102 0.7343; neighbours 6 O at 1.79–2.24 Å
Nb ×4 at 0.4158 0.9513 0.8820; neighbours 6 O at 1.78–2.10 Å
Nb ×4 at 0.3005 0.0051 0.9788; neighbours 6 O at 1.84–2.21 Å
Nb ×4 at 0.4689 0.0080 0.2185; neighbours 6 O at 1.80–2.23 Å
W ×2 at 0.5000 0.2531 0.5000; neighbours 4 O at 1.77 Å
O ×2 at 0.5000 0.9899 0.0000; neighbours 2 Nb at 1.90 Å
O ×4 at 0.6507 0.4995 0.4935; neighbours 3 Nb at 1.97–2.26 Å
O ×4 at 0.3022 0.0009 0.5794; neighbours 2 Nb at 1.82–2.01 Å
O ×4 at 0.5321 0.5079 0.5985; neighbours 1 W at 1.77 Å, 1 Nb at 2.19 Å
O ×4 at 0.4493 0.0038 0.6534; neighbours 2 Nb at 1.84–1.98 Å
O ×4 at 0.1786 0.0027 0.6764; neighbours 2 Nb at 1.85–1.96 Å
O ×4 at 0.5483 0.5068 0.7709; neighbours 3 Nb at 1.98–2.24 Å
O ×4 at 0.3255 0.9960 0.7492; neighbours 2 Nb at 1.78–2.10 Å
O ×4 at 0.4747 0.0023 0.8250; neighbours 2 Nb at 1.80–2.05 Å
O ×4 at 0.2052 0.0070 0.8492; neighbours 2 Nb at 1.79–2.10 Å
O ×4 at 0.3501 0.9997 0.9234; neighbours 2 Nb at 1.84–1.97 Å
O ×4 at 0.7227 0.5052 0.0197; neighbours 3 Nb at 1.99–2.21 Å
O ×4 at 0.3786 0.0060 0.0966; neighbours 2 Nb at 1.84–1.99 Å
O ×4 at 0.5898 0.4885 0.1305; neighbours 2 Nb at 1.78–2.07 Å
O ×4 at 0.3962 0.0075 0.2683; neighbours 3 Nb at 1.99–2.23 Å
O ×4 at 0.7750 0.4999 0.3962; neighbours 3 Nb at 1.99–2.23 Å
O ×4 at 0.9267 0.5004 0.4837; neighbours 1 W at 1.78 Å, 1 Nb at 2.14 Å
Volume 630.4 Å³ per formula unit, formation energy -127.56 eV per formula unit

---

CoMoTeO6
Space group P2_12_12 (No. 18), 18 atoms in the conventional cell
Cell: a = 5.039 Å, b = 5.231 Å, c = 8.810 Å
Co ×2 at 0.0000 0.5000 0.0275; neighbours 6 O at 2.07–2.18 Å
Te ×2 at 0.5000 0.5000 0.7537; neighbours 4 O at 1.89–2.09 Å
Mo ×2 at 0.0000 0.0000 0.6930; neighbours 4 O at 1.71–1.86 Å
O ×4 at 0.7387 0.8177 0.7963; neighbours 1 Mo at 1.86 Å, 1 Te at 2.09 Å, 1 Co at 2.18 Å
O ×4 at 0.7778 0.8217 0.1089; neighbours 1 Te at 1.89 Å, 2 Co at 2.07–2.14 Å
O ×4 at 0.1519 0.7881 0.5743; neighbours 1 Mo at 1.71 Å
Volume 116.1 Å³ per formula unit, formation energy -14.16 eV per formula unit